## Relaxed crystal structures (computed, from a machine-learned potential, ±0.05 eV/atom)

CaH12S2O9
Space group P-1 (No. 2), 48 atoms in the conventional cell
Cell: a = 5.746 Å, b = 7.394 Å, c = 11.131 Å, α = 72.25 °, β = 81.13 °, γ = 87.42 °
Ca ×2 at 0.4131 0.1085 0.7344
H ×2 at 0.4253 0.1651 0.4529
H ×2 at 0.6690 0.2243 0.4730
H ×2 at 0.6924 0.1588 0.9302
H ×2 at 0.8601 0.1610 0.8063
H ×2 at 0.0574 0.4356 0.6455
H ×2 at 0.0391 0.2780 0.5833
H ×2 at 0.6359 0.4669 0.7428
H ×2 at 0.5332 0.5365 0.6160
H ×2 at 0.2424 0.7234 0.8952
H ×2 at 0.5113 0.7241 0.8999
H ×2 at 0.1459 0.3126 0.9065
H ×2 at 0.1994 0.1185 0.0029
S ×2 at 0.8835 0.6022 0.8528
S ×2 at 0.9464 0.8010 0.6819
O ×2 at 0.1392 0.9232 0.6818
O ×2 at 0.0147 0.7032 0.5843
O ×2 at 0.7291 0.9106 0.6575
O ×2 at 0.5005 0.2298 0.5011
O ×2 at 0.7225 0.0971 0.8636
O ×2 at 0.0686 0.2990 0.6616
O ×2 at 0.5370 0.4284 0.6919
O ×2 at 0.3665 0.7954 0.9102
O ×2 at 0.1982 0.1845 0.9131
Volume 222.5 Å³ per formula unit, formation energy -1.344 eV/atom

Rb2LiBa8Sb6O2
Space group P1 (No. 1), 19 atoms in the conventional cell
Cell: a = 8.984 Å, b = 9.180 Å, c = 10.198 Å, α = 63.87 °, β = 64.46 °, γ = 89.99 °
Rb ×1 at 0.9974 0.9734 0.0240
Rb ×1 at 0.5146 0.5000 0.9989
Ba ×1 at 0.8036 0.0079 0.7045
Ba ×1 at 0.5037 0.3016 0.7060
Ba ×1 at 0.4881 0.6921 0.3172
Ba ×1 at 0.3259 0.8057 0.6972
Ba ×1 at 0.2114 0.0196 0.2819
Ba ×1 at 0.0050 0.4227 0.7166
Ba ×1 at 0.7001 0.1918 0.3093
Ba ×1 at 0.0143 0.5071 0.3051
Li ×1 at 0.0057 0.7484 0.6398
Sb ×1 at 0.9015 0.6083 0.9865
Sb ×1 at 0.6364 0.1209 0.0153
Sb ×1 at 0.1280 0.3828 0.9995
Sb ×1 at 0.3776 0.8647 0.0019
Sb ×1 at 0.7681 0.7482 0.5120
Sb ×1 at 0.2617 0.2368 0.5016
O ×1 at 0.2249 0.7440 0.5154
O ×1 at 0.7589 0.2579 0.5048
Volume 662.4 Å³ per formula unit, formation energy -1.406 eV/atom

Si6Cl10O7
Space group P2_1/m (No. 11), 46 atoms in the conventional cell
Cell: a = 5.950 Å, b = 20.526 Å, c = 8.131 Å, β = 99.50 °
Si ×2 at 0.2775 0.7500 0.8681
Si ×4 at 0.5030 0.6167 0.9421
Si ×4 at 0.3730 0.6186 0.3080
Si ×2 at 0.1333 0.7500 0.2278
Cl ×2 at 0.0174 0.7500 0.6760
Cl ×4 at 0.8398 0.6035 0.9488
Cl ×4 at 0.3321 0.5456 0.8036
Cl ×4 at 0.1678 0.5439 0.3428
Cl ×4 at 0.6541 0.6161 0.4831
Cl ×2 at 0.7930 0.7500 0.2266
O ×2 at 0.1775 0.7500 0.0393
O ×4 at 0.4315 0.6862 0.8592
O ×4 at 0.4433 0.6135 0.1265
O ×4 at 0.2421 0.6863 0.3233
Volume 489.7 Å³ per formula unit, formation energy -2.244 eV/atom

YMo3F15
Space group P1 (No. 1), 38 atoms in the conventional cell
Cell: a = 5.398 Å, b = 9.343 Å, c = 10.280 Å, α = 89.91 °, β = 85.17 °, γ = 89.96 °
Y ×1 at 0.4548 0.7589 0.2815
Y ×1 at 0.5452 0.2593 0.7185
Mo ×1 at 0.1310 0.4519 0.5067
Mo ×1 at 0.1080 0.5319 0.8225
Mo ×1 at 0.9979 0.4542 0.1891
Mo ×1 at 0.8679 0.9512 0.4935
Mo ×1 at 0.0030 0.9541 0.8108
Mo ×1 at 0.8926 0.0319 0.1775
F ×1 at 0.6936 0.7782 0.4549
F ×1 at 0.1469 0.7517 0.8092
F ×1 at 0.7981 0.8270 0.1661
F ×1 at 0.3005 0.2774 0.5474
F ×1 at 0.2029 0.3271 0.8348
F ×1 at 0.8537 0.2518 0.1906
F ×1 at 0.1994 0.3596 0.3270
F ×1 at 0.3658 0.4928 0.6613
F ×1 at 0.2484 0.3655 0.0870
F ×1 at 0.9745 0.5868 0.6398
F ×1 at 0.9367 0.5304 0.0037
F ×1 at 0.8944 0.5218 0.3871
F ×1 at 0.6244 0.0862 0.5722
F ×1 at 0.8239 0.1376 0.8073
F ×1 at 0.6134 0.0624 0.0918
F ×1 at 0.1553 0.8269 0.4321
F ×1 at 0.3308 0.0529 0.7987
F ×1 at 0.2171 0.9253 0.1934
F ×1 at 0.3773 0.5848 0.4274
F ×1 at 0.3875 0.5621 0.9079
F ×1 at 0.1782 0.6373 0.1915
F ×1 at 0.8401 0.3297 0.5666
F ×1 at 0.7841 0.4251 0.8063
F ×1 at 0.6694 0.5525 0.2010
F ×1 at 0.0260 0.0857 0.3604
F ×1 at 0.1078 0.0187 0.6122
F ×1 at 0.0638 0.0305 0.9961
F ×1 at 0.7985 0.8603 0.6740
F ×1 at 0.7529 0.8657 0.9136
F ×1 at 0.6342 0.9930 0.3385
Volume 258.3 Å³ per formula unit, formation energy -2.802 eV/atom

Cs2KSbBr6
Space group Fm-3m (No. 225), 40 atoms in the conventional cell
Cell: a = 11.606 Å
Cs ×8 at 0.2500 0.2500 0.7500
K ×4 at 0.0000 0.5000 0.0000
Sb ×4 at 0.5000 0.0000 0.5000
Br ×24 at 0.2378 0.0000 0.0000
Volume 390.8 Å³ per formula unit, formation energy -1.487 eV/atom

Li2Fe3P4O14
Space group P2_1/c (No. 14), 46 atoms in the conventional cell
Cell: a = 7.276 Å, b = 7.836 Å, c = 9.389 Å, β = 109.45 °
Li ×4 at 0.7003 0.9121 0.6274
Fe ×4 at 0.8048 0.8786 0.9770
Fe ×2 at 0.0000 0.0000 0.5000
P ×4 at 0.4048 0.4562 0.2771
P ×4 at 0.8841 0.2078 0.1961
O ×4 at 0.9829 0.7897 0.6389
O ×4 at 0.6129 0.5037 0.2932
O ×4 at 0.1508 0.8795 0.3793
O ×4 at 0.2873 0.3936 0.1185
O ×4 at 0.3185 0.8605 0.8003
O ×4 at 0.0388 0.5817 0.3931
O ×4 at 0.6157 0.6629 0.6027
Volume 252.4 Å³ per formula unit, formation energy -2.362 eV/atom